Crystal structure (calculated, from a machine-learned potential, ±3 kJ/mol per atom)

KSrPrMnO6
Space group F-43m (No. 216), 40 atoms in the conventional cell
Cell: a = 8.022 Å
K ×4; neighbours 12 O at 2.84 Å
Sr ×4; neighbours 12 O at 2.84 Å
Pr ×4; neighbours 6 O at 2.11 Å
Mn ×4; neighbours 6 O at 1.90 Å
O ×24; neighbours 1 Mn at 1.90 Å, 1 Pr at 2.11 Å, 2 K at 2.84 Å, 2 Sr at 2.84 Å
Volume 129.0 Å³ per formula unit, formation energy -2351 kJ/mol
Same arrangement of atoms: KSrSmWO6, SrTbEuFeO6, NaBaYWO6, SrHfSnNbO6